# Crystal structure (computed, ±0.03 eV per atom)

### DyAlO3
Space group Pnma (No. 62), 20 atoms in the conventional cell
Cell: a = 5.298 Å, b = 7.358 Å, c = 5.178 Å
Dy ×4 at 0.4506 0.2500 0.0110
Al ×4 at 0.0000 0.5000 0.0000
O ×4 at 0.9797 0.7500 0.0807
O ×8 at 0.7074 0.0426 0.2070
Volume 50.5 Å³ per formula unit, formation energy −18.72 eV per formula unit

# DyNiAl polymorphs (±0.5 kcal/mol)

1) Amm2, 52.0 Å³ per formula unit, relative energy 5.0 kcal/mol; a = 8.436 Å, b = 5.367 Å, c = 9.185 Å
   Dy (0.296, 0.000, 0.333): 5 Ni at 2.93–3.19 Å, 7 Al at 3.11–3.18 Å, 4 Dy at 3.24–3.45 Å
   Dy (0.176, 0.000, 0.669): 4 Dy at 2.98–3.24 Å, 7 Ni at 3.03–3.12 Å, 5 Al at 3.05–3.16 Å
   Al (0.238, 0.000, 0.996): 4 Ni at 2.53–2.67 Å, 2 Al at 2.73 Å, 6 Dy at 3.05–3.16 Å
   Al (0.500, 0.246, 0.587): 2 Ni at 2.62–2.70 Å, 4 Al at 2.64–2.73 Å, 6 Dy at 3.12–3.18 Å
   Ni (0.500, 0.000, 0.833): 6 Al at 2.62–2.70 Å, 6 Dy at 3.12–3.19 Å
   Ni (0.000, 0.752, 0.415): 2 Al at 2.53 Å, 4 Ni at 2.66–2.70 Å, 6 Dy at 2.93–3.07 Å
   Ni (0.000, 0.000, 0.165): 2 Al at 2.54 Å, 4 Ni at 2.66 Å, 6 Dy at 2.93–3.07 Å

2) Amm2, 52.2 Å³ per formula unit, relative energy 5.6 kcal/mol; a = 8.543 Å, b = 5.377 Å, c = 9.098 Å
   Dy (0.318, 0.000, 0.328): 7 Ni at 2.94–3.20 Å, 4 Dy at 3.11–3.24 Å, 5 Al at 3.12–3.13 Å
   Dy (0.209, 0.000, 0.659): 5 Ni at 2.90–3.09 Å, 7 Al at 3.09–3.23 Å, 4 Dy at 3.15–3.57 Å
   Al (0.500, 0.000, 0.861): 6 Ni at 2.52–2.77 Å, 6 Dy at 3.09–3.12 Å
   Al (0.000, 0.747, 0.412): 2 Ni at 2.55 Å, 4 Al at 2.62–2.72 Å, 6 Dy at 3.13–3.20 Å
   Al (0.000, 0.000, 0.160): 2 Ni at 2.54 Å, 4 Al at 2.62–2.66 Å, 6 Dy at 3.12–3.23 Å
   Ni (0.240, 0.000, 0.994): 4 Al at 2.54–2.55 Å, 2 Ni at 2.75 Å, 6 Dy at 3.06–3.16 Å
   Ni (0.500, 0.254, 0.596): 2 Al at 2.52–2.77 Å, 4 Ni at 2.64–2.75 Å, 6 Dy at 2.90–3.20 Å

3) P-62m, 53.6 Å³ per formula unit, relative energy 0.0 kcal/mol; a = 6.972 Å, c = 3.818 Å
   Dy (0.000, 0.582, 0.000): 5 Ni at 2.83–2.91 Å, 6 Al at 3.08–3.17 Å, 6 Dy at 3.63–3.82 Å
   Al (0.764, 0.764, 0.500): 4 Ni at 2.52–2.73 Å, 2 Al at 2.86 Å, 6 Dy at 3.08–3.17 Å
   Ni (0.333, 0.667, 0.500): 3 Al at 2.73 Å, 6 Dy at 2.83 Å
   Ni (0.000, 0.000, 0.000): 6 Al at 2.52 Å, 3 Dy at 2.91 Å

# Dy2Au2Sn polymorphs (±0.8 kcal/mol)

A) P4/mbm, 113.5 Å³ per formula unit, energy above the lowest 0.5 kcal/mol; a = 7.737 Å, c = 3.792 Å
   Dy (0.829, 0.329, 0.500): 6 Au at 2.91–3.00 Å, 4 Sn at 3.44 Å, 7 Dy at 3.73–4.06 Å
   Sn (0.000, 0.000, 0.000): 4 Au at 3.05 Å, 8 Dy at 3.44 Å
   Au (0.627, 0.127, 0.000): 1 Au at 2.79 Å, 6 Dy at 2.91–3.00 Å, 2 Sn at 3.05 Å
B) P4_2/mnm, 112.6 Å³ per formula unit, energy above the lowest 0.0 kcal/mol; a = 7.780 Å, c = 7.440 Å
   Dy (0.343, 0.657, 0.500): 6 Au at 2.89–3.05 Å, 7 Dy at 3.45–4.30 Å, 4 Sn at 3.48 Å
   Dy (0.186, 0.186, 0.500): 6 Au at 2.93–2.97 Å, 4 Sn at 3.39 Å, 7 Dy at 3.73–4.30 Å
   Sn (0.000, 0.500, 0.250): 4 Au at 3.07 Å, 8 Dy at 3.39–3.48 Å
   Au (0.127, 0.873, 0.281): 2 Au at 2.79–3.26 Å, 6 Dy at 2.89–3.05 Å, 2 Sn at 3.07 Å

# Crystal structures (±5 kJ/mol per atom)

### Dy4B6O15
Space group C2/c (No. 15), 100 atoms in the conventional cell
Cell: a = 11.645 Å, b = 4.355 Å, c = 18.832 Å, β = 96.77 °
Dy ×8 at 0.1314 0.2074 0.5980; neighbours 9 O at 2.23–3.07 Å
Dy ×8 at 0.3622 0.7127 0.6963; neighbours 10 O at 2.24–3.11 Å
B ×8 at 0.3303 0.6907 0.5257; neighbours 4 O at 1.45–1.53 Å
B ×8 at 0.4330 0.2277 0.8055; neighbours 4 O at 1.43–1.50 Å
B ×8 at 0.0972 0.2953 0.4126; neighbours 4 O at 1.45–1.49 Å
O ×8 at 0.1808 0.2627 0.3617; neighbours 1 B at 1.45 Å, 3 Dy at 2.23–2.56 Å
O ×8 at 0.2094 0.2955 0.0492; neighbours 2 B at 1.50–1.53 Å, 3 Dy at 2.56–3.11 Å
O ×8 at 0.0135 0.1765 0.1216; neighbours 2 B at 1.47–1.50 Å, 3 Dy at 2.24–3.07 Å
O ×8 at 0.4359 0.0993 0.3032; neighbours 1 B at 1.43 Å, 3 Dy at 2.25–2.49 Å
O ×8 at 0.4156 0.1271 0.0698; neighbours 2 B at 1.45–1.49 Å, 2 Dy at 2.61–2.63 Å
O ×8 at 0.1282 0.8789 0.9785; neighbours 2 B at 1.45–1.46 Å, 1 Dy at 2.28 Å
O ×8 at 0.1805 0.1331 0.2038; neighbours 1 B at 1.45 Å, 3 Dy at 2.24–2.51 Å
O ×4 at 0.0000 0.8661 0.7500; neighbours 2 B at 1.50 Å, 2 Dy at 2.34 Å
Volume 237.1 Å³ per formula unit, formation energy -7954 kJ/mol

### Dy7BP2O17
Space group P2_1/c (No. 14), 108 atoms in the conventional cell
Cell: a = 6.579 Å, b = 17.126 Å, c = 12.903 Å, β = 113.85 °
Dy ×4 at 0.2046 0.7225 0.6798; neighbours 7 O at 2.21–2.39 Å
Dy ×4 at 0.2133 0.8680 0.9327; neighbours 9 O at 2.18–3.20 Å
Dy ×4 at 0.6846 0.6050 0.6966; neighbours 8 O at 2.21–3.08 Å
Dy ×4 at 0.2816 0.2716 0.5951; neighbours 9 O at 2.19–3.10 Å
Dy ×4 at 0.2788 0.4448 0.0035; neighbours 8 O at 2.16–2.97 Å
Dy ×4 at 0.1964 0.5181 0.7120; neighbours 7 O at 2.22–2.49 Å
Dy ×4 at 0.1881 0.6523 0.9260; neighbours 7 O at 2.18–2.60 Å
B ×4 at 0.2534 0.4323 0.5009; neighbours 3 O at 1.36–1.40 Å
P ×4 at 0.7143 0.8008 0.6640; neighbours 4 O at 1.52–1.55 Å
P ×4 at 0.2243 0.9344 0.6846; neighbours 4 O at 1.51–1.55 Å
O ×4 at 0.5685 0.8677 0.5959; neighbours 1 P at 1.52 Å, 2 Dy at 2.33–2.60 Å
O ×4 at 0.4057 0.3749 0.5014; neighbours 1 B at 1.40 Å, 3 Dy at 2.30–2.46 Å
O ×4 at 0.1019 0.7641 0.9930; neighbours 4 Dy at 2.18–2.31 Å
O ×4 at 0.0380 0.6310 0.7381; neighbours 4 Dy at 2.21–2.29 Å
O ×4 at 0.1501 0.9366 0.5544; neighbours 1 P at 1.55 Å, 3 Dy at 2.34–2.61 Å
O ×4 at 0.2935 0.8549 0.7378; neighbours 1 P at 1.51 Å, 3 Dy at 2.39–3.10 Å
O ×4 at 0.2032 0.1405 0.6188; neighbours 4 Dy at 2.27–2.41 Å
O ×4 at 0.5718 0.7382 0.6898; neighbours 1 P at 1.55 Å, 3 Dy at 2.38–2.61 Å
O ×4 at 0.3670 0.5420 0.9018; neighbours 4 Dy at 2.16–2.33 Å
O ×4 at 0.4138 0.9934 0.7369; neighbours 1 P at 1.53 Å, 3 Dy at 2.29–2.97 Å
O ×4 at 0.1153 0.3244 0.7194; neighbours 1 P at 1.52 Å, 2 Dy at 2.38–2.45 Å
O ×4 at 0.3114 0.6070 0.6224; neighbours 4 Dy at 2.22–2.32 Å
O ×4 at 0.0156 0.9626 0.6987; neighbours 1 P at 1.53 Å, 4 Dy at 2.34–3.20 Å
O ×4 at 0.1527 0.4213 0.5737; neighbours 1 B at 1.36 Å, 3 Dy at 2.37–2.68 Å
O ×4 at 0.7958 0.5110 0.5819; neighbours 1 B at 1.38 Å, 3 Dy at 2.45–2.49 Å
O ×4 at 0.3793 0.7349 0.8723; neighbours 4 Dy at 2.18–2.77 Å
O ×4 at 0.1642 0.2673 0.9053; neighbours 1 P at 1.53 Å, 2 Dy at 2.35 Å
Volume 332.4 Å³ per formula unit, formation energy -9293 kJ/mol

### Dy5BSi2O13
Space group Pm (No. 6), 42 atoms in the conventional cell
Cell: a = 9.176 Å, b = 6.741 Å, c = 9.176 Å, β = 119.60 °
Dy ×2 at 0.3436 0.2404 0.6654; neighbours 9 O at 2.26–2.85 Å
Dy ×2 at 0.6543 0.7590 0.3209; neighbours 9 O at 2.30–2.84 Å
Dy ×1 at 0.9888 0.0000 0.2265; neighbours 7 O at 2.16–3.01 Å
Dy ×1 at 0.2479 0.0000 0.0186; neighbours 7 O at 2.20–2.91 Å
Dy ×1 at 0.7514 0.0000 0.7647; neighbours 7 O at 2.20–2.58 Å
Dy ×1 at 0.9920 0.5000 0.7634; neighbours 7 O at 2.19–2.67 Å
Dy ×1 at 0.7612 0.5000 0.0105; neighbours 7 O at 2.19–2.56 Å
Dy ×1 at 0.2441 0.5000 0.2355; neighbours 7 O at 2.21–2.59 Å
Si ×1 at 0.9705 0.0000 0.6008; neighbours 4 O at 1.61 Å
Si ×1 at 0.3653 0.5000 0.9667; neighbours 4 O at 1.61 Å
Si ×1 at 0.5989 0.5000 0.6246; neighbours 4 O at 1.59–1.62 Å
Si ×1 at 0.0298 0.5000 0.4020; neighbours 4 O at 1.61 Å
B ×1 at 0.6277 0.0000 0.0277; neighbours 4 O at 1.47–1.50 Å
B ×1 at 0.4132 0.0000 0.3784; neighbours 4 O at 1.46–1.52 Å
O ×2 at 0.7383 0.1807 0.0864; neighbours 1 B at 1.50 Å, 3 Dy at 2.30–2.65 Å
O ×2 at 0.3585 0.1812 0.2660; neighbours 1 B at 1.52 Å, 3 Dy at 2.32–2.54 Å
O ×2 at 0.9071 0.1918 0.6600; neighbours 1 Si at 1.62 Å, 3 Dy at 2.26–2.84 Å
O ×2 at 0.2437 0.6914 0.9105; neighbours 1 Si at 1.62 Å, 3 Dy at 2.30–2.85 Å
O ×2 at 0.6542 0.6891 0.7491; neighbours 1 Si at 1.62 Å, 3 Dy at 2.25–2.60 Å
O ×2 at 0.0941 0.6929 0.3431; neighbours 1 Si at 1.63 Å, 3 Dy at 2.31–2.74 Å
O ×1 at 0.5184 0.0000 0.8443; neighbours 1 B at 1.47 Å, 3 Dy at 2.30–2.58 Å
O ×1 at 0.3505 0.0000 0.4970; neighbours 1 B at 1.46 Å, 3 Dy at 2.26–3.01 Å
O ×1 at 0.1696 0.0000 0.6700; neighbours 1 Si at 1.61 Å, 3 Dy at 2.29–2.91 Å
O ×1 at 0.4862 0.5000 0.1663; neighbours 1 Si at 1.61 Å, 3 Dy at 2.30–2.59 Å
O ×1 at 0.6792 0.5000 0.5051; neighbours 1 Si at 1.59 Å, 3 Dy at 2.36–2.67 Å
O ×1 at 0.8285 0.5000 0.3166; neighbours 1 Si at 1.61 Å, 3 Dy at 2.38–2.56 Å
O ×1 at 0.5312 0.0000 0.1185; neighbours 1 B at 1.49 Å, 3 Dy at 2.29 Å
O ×1 at 0.5999 0.0000 0.4668; neighbours 1 B at 1.49 Å, 3 Dy at 2.31–2.38 Å
O ×1 at 0.8673 0.0000 0.3974; neighbours 1 Si at 1.62 Å, 3 Dy at 2.33–2.37 Å
O ×1 at 0.4680 0.5000 0.8655; neighbours 1 Si at 1.62 Å, 3 Dy at 2.34–2.38 Å
O ×1 at 0.3958 0.5000 0.5252; neighbours 1 Si at 1.62 Å, 3 Dy at 2.31–2.36 Å
O ×1 at 0.1320 0.5000 0.6054; neighbours 1 Si at 1.62 Å, 3 Dy at 2.36–2.47 Å
O ×1 at 0.9973 0.0000 0.9953; neighbours 3 Dy at 2.16–2.20 Å
O ×1 at 0.9976 0.5000 0.0049; neighbours 3 Dy at 2.19 Å
Volume 246.8 Å³ per formula unit, formation energy -7390 kJ/mol

### Dy3WBO9
Space group P6_3 (No. 173), 28 atoms in the conventional cell
Cell: a = 8.451 Å, c = 5.326 Å
Dy ×6 at 0.3578 0.0824 0.2028; neighbours 8 O at 2.24–2.59 Å
B ×2 at 0.0000 0.0000 0.3653; neighbours 3 O at 1.37 Å
W ×2 at 0.3333 0.6667 0.2440; neighbours 6 O at 1.87–1.97 Å
O ×6 at 0.7312 0.1970 0.5348; neighbours 1 W at 1.87 Å, 2 Dy at 2.24–2.27 Å
O ×6 at 0.8707 0.8186 0.8551; neighbours 1 B at 1.37 Å, 3 Dy at 2.31–2.59 Å
O ×6 at 0.3812 0.8667 0.4781; neighbours 1 W at 1.97 Å, 3 Dy at 2.35–2.49 Å
Volume 164.7 Å³ per formula unit, formation energy -4518 kJ/mol
Same arrangement of atoms: Sm3WBO9, Eu3WBO9, Gd3WBO9, Tb3WBO9

### Dy2OsB6
Space group Pbam (No. 55), 36 atoms in the conventional cell
Cell: a = 9.123 Å, b = 11.474 Å, c = 3.632 Å
Dy ×4 at 0.8218 0.9137 0.5000; neighbours 14 B at 2.71–2.80 Å, 3 Os at 3.06–3.18 Å, 6 Dy at 3.44–3.81 Å
Dy ×4 at 0.4437 0.8732 0.5000; neighbours 12 B at 2.59–2.61 Å, 2 Os at 2.85 Å, 8 Dy at 3.09–4.77 Å
B ×4 at 0.0535 0.9330 0.0000; neighbours 3 B at 1.78–1.82 Å, 2 Os at 2.35 Å, 4 Dy at 2.77–2.80 Å
B ×4 at 0.2476 0.9199 0.0000; neighbours 3 B at 1.78–1.83 Å, 2 Os at 2.36 Å, 4 Dy at 2.60–2.71 Å
B ×4 at 0.2908 0.7666 0.0000; neighbours 3 B at 1.72–1.86 Å, 2 Os at 2.38 Å, 4 Dy at 2.60–2.77 Å
B ×4 at 0.1315 0.6858 0.0000; neighbours 3 B at 1.72–1.80 Å, 2 Os at 2.39 Å, 4 Dy at 2.59–2.76 Å
B ×4 at 0.4828 0.7127 0.0000; neighbours 3 B at 1.79–1.86 Å, 2 Os at 2.33 Å, 4 Dy at 2.61–2.75 Å
B ×4 at 0.1081 0.5301 0.0000; neighbours 2 B at 1.80–1.83 Å, 6 Dy at 2.60–2.74 Å
Os ×4 at 0.1376 0.8213 0.5000; neighbours 10 B at 2.33–2.39 Å, 5 Dy at 2.85–3.18 Å
Volume 95.1 Å³ per formula unit, formation energy -607 kJ/mol

### DyOsB2
Space group Pnma (No. 62), 16 atoms in the conventional cell
Cell: a = 5.857 Å, b = 5.285 Å, c = 6.340 Å
Dy ×4 at 0.0107 0.2500 0.8356; neighbours 8 B at 2.59–2.92 Å, 7 Os at 2.94–3.43 Å, 4 Dy at 3.12–3.37 Å
B ×8 at 0.3631 0.0816 0.0385; neighbours 2 B at 1.78–1.88 Å, 3 Os at 2.25 Å, 4 Dy at 2.59–2.92 Å
Os ×4 at 0.1786 0.2500 0.3169; neighbours 6 B at 2.25 Å, 7 Dy at 2.94–3.43 Å, 2 Os at 3.05 Å
Volume 49.1 Å³ per formula unit, formation energy -227 kJ/mol

### DyPd3B
Space group Pm-3m (No. 221), 5 atoms in the conventional cell
Cell: a = 4.263 Å
Dy ×1 at 0.5000 0.5000 0.5000; neighbours 12 Pd at 3.01 Å, 6 Dy at 4.26 Å
B ×1 at 0.0000 0.0000 0.0000; neighbours 6 Pd at 2.13 Å
Pd ×3 at 0.5000 0.0000 0.0000; neighbours 2 B at 2.13 Å, 4 Dy at 3.01 Å, 8 Pd at 3.01 Å
Volume 77.5 Å³ per formula unit, formation energy -307 kJ/mol
Same arrangement of atoms: EuRh3C

### DyReB4
Space group Pbam (No. 55), 24 atoms in the conventional cell
Cell: a = 5.954 Å, b = 11.507 Å, c = 3.578 Å
Dy ×4 at 0.1267 0.3497 0.0000; neighbours 14 B at 2.64–2.79 Å, 4 Re at 3.02–3.10 Å, 5 Dy at 3.58–3.77 Å
Re ×4 at 0.1330 0.0869 0.0000; neighbours 10 B at 2.31–2.37 Å, 3 Re at 2.55–3.58 Å, 4 Dy at 3.02–3.10 Å
B ×4 at 0.2870 0.1852 0.5000; neighbours 3 B at 1.80–1.85 Å, 2 Re at 2.31 Å, 4 Dy at 2.73–2.77 Å
B ×4 at 0.3642 0.0312 0.5000; neighbours 3 B at 1.74–1.83 Å, 2 Re at 2.35 Å, 4 Dy at 2.74 Å
B ×4 at 0.3859 0.4525 0.5000; neighbours 3 B at 1.74 Å, 4 Re at 2.36 Å, 2 Dy at 2.64 Å
B ×4 at 0.4762 0.3076 0.5000; neighbours 3 B at 1.75–1.85 Å, 2 Re at 2.35 Å, 4 Dy at 2.70–2.79 Å
Volume 61.3 Å³ per formula unit, formation energy -364 kJ/mol